## Relaxed crystal structure (computed, machine-learned potential, ±0.03 eV/atom)

### CaV2P2O9
Space group Pnma (No. 62), 56 atoms in the conventional cell
Cell: a = 14.117 Å, b = 6.439 Å, c = 7.287 Å
Ca ×4 at 0.7808 0.7500 0.3854; neighbours 7 O at 2.35–2.87 Å
V ×4 at 0.8800 0.7500 0.8518; neighbours 6 O at 1.89–2.14 Å
V ×4 at 0.0000 0.5000 0.5000; neighbours 6 O at 2.01–2.06 Å
P ×4 at 0.9315 0.2500 0.8618; neighbours 4 O at 1.50–1.55 Å
P ×4 at 0.6898 0.7500 0.8845; neighbours 4 O at 1.54 Å
O ×8 at 0.3723 0.0542 0.1109; neighbours 1 P at 1.54 Å, 1 V at 2.01 Å, 1 Ca at 2.35 Å
O ×4 at 0.4806 0.2500 0.8281; neighbours 1 P at 1.55 Å, 2 V at 2.06 Å
O ×4 at 0.9433 0.7500 0.6229; neighbours 3 V at 1.89–2.01 Å, 1 Ca at 2.87 Å
O ×4 at 0.7518 0.7500 0.7111; neighbours 1 P at 1.54 Å, 1 V at 2.08 Å, 1 Ca at 2.41 Å
O ×8 at 0.3654 0.4371 0.6283; neighbours 1 P at 1.53 Å, 1 V at 2.03 Å, 1 Ca at 2.39 Å
O ×4 at 0.9923 0.7500 0.9948; neighbours 1 P at 1.50 Å, 1 V at 1.90 Å
O ×4 at 0.7364 0.2500 0.5404; neighbours 1 P at 1.54 Å, 1 V at 2.14 Å, 1 Ca at 2.53 Å
Volume 165.6 Å³ per formula unit, formation energy -2.823 eV/atom


## Relaxed crystal structures (±0.05 eV per atom)

### LiCrP4O12
Space group P2_1/c (No. 14), 72 atoms in the conventional cell
Cell: a = 7.575 Å, b = 12.582 Å, c = 11.798 Å, β = 128.93 °
Li ×4 at 0.7806 0.2054 0.9828; neighbours 5 O at 1.91–2.29 Å
Cr ×4 at 0.3882 0.2698 0.5014; neighbours 6 O at 1.92–2.02 Å
P ×4 at 0.8123 0.9331 0.7412; neighbours 4 O at 1.46–1.60 Å
P ×4 at 0.2909 0.3582 0.2148; neighbours 4 O at 1.47–1.58 Å
P ×4 at 0.4217 0.5792 0.2353; neighbours 4 O at 1.46–1.60 Å
P ×4 at 0.0851 0.6570 0.7816; neighbours 4 O at 1.48–1.59 Å
O ×4 at 0.9540 0.6771 0.8449; neighbours 2 P at 1.58 Å, 1 Li at 2.29 Å
O ×4 at 0.5167 0.6000 0.3889; neighbours 1 P at 1.49 Å, 1 Cr at 1.92 Å
O ×4 at 0.3849 0.0217 0.2594; neighbours 2 P at 1.59 Å
O ×4 at 0.7095 0.2242 0.6258; neighbours 1 P at 1.48 Å, 1 Cr at 1.98 Å, 1 Li at 2.25 Å
O ×4 at 0.7109 0.8562 0.6192; neighbours 1 P at 1.49 Å, 1 Cr at 1.94 Å
O ×4 at 0.4510 0.3412 0.3770; neighbours 1 P at 1.50 Å, 1 Cr at 2.02 Å, 1 Li at 2.05 Å
O ×4 at 0.0132 0.9033 0.8879; neighbours 1 P at 1.46 Å, 1 Li at 1.91 Å
O ×4 at 0.9274 0.6769 0.6216; neighbours 1 P at 1.49 Å, 1 Cr at 1.98 Å
O ×4 at 0.8539 0.0367 0.6825; neighbours 2 P at 1.56–1.60 Å
O ×4 at 0.2525 0.4802 0.1788; neighbours 2 P at 1.57–1.60 Å
O ×4 at 0.3435 0.3028 0.1293; neighbours 1 P at 1.47 Å, 1 Cr at 1.97 Å
O ×4 at 0.6929 0.1645 0.3723; neighbours 1 P at 1.46 Å, 1 Li at 1.93 Å
Volume 218.7 Å³ per formula unit, formation energy -44.13 eV per formula unit

### KB6
Space group Pm-3m (No. 221), 7 atoms in the conventional cell
Cell: a = 4.210 Å
K ×1 at 0.5000 0.5000 0.5000; neighbours 24 B at 3.09 Å, 6 K at 4.21 Å
B ×6 at 0.6995 0.0000 0.0000; neighbours 5 B at 1.68–1.79 Å, 4 K at 3.09 Å
Volume 74.6 Å³ per formula unit, formation energy -0.16 eV per formula unit